Relaxed crystal structures (computed, ±0.05 eV per atom)

K3Nb2AsSe11
Space group Cc (No. 9), 68 atoms in the conventional cell
Cell: a = 14.839 Å, b = 12.828 Å, c = 9.888 Å, β = 100.58 °
K ×4 at 0.5200 0.4264 0.7523; neighbours 10 Se at 3.25–3.94 Å
K ×4 at 0.2682 0.0701 0.9156; neighbours 11 Se at 3.30–4.09 Å
K ×4 at 0.6479 0.9188 0.1655; neighbours 12 Se at 3.33–4.21 Å
Nb ×4 at 0.3808 0.7905 0.8299; neighbours 7 Se at 2.34–2.90 Å
Nb ×4 at 0.5670 0.7257 0.6454; neighbours 7 Se at 2.35–2.84 Å
As ×4 at 0.8043 0.8526 0.6016; neighbours 3 Se at 2.38–2.42 Å
Se ×4 at 0.5625 0.7009 0.9067; neighbours 1 Se at 2.37 Å, 2 Nb at 2.62–2.90 Å, 4 K at 3.47–3.94 Å
Se ×4 at 0.3968 0.6541 0.6219; neighbours 1 Se at 2.35 Å, 2 Nb at 2.66–2.74 Å, 2 K at 3.56–3.91 Å
Se ×4 at 0.4580 0.9048 0.6669; neighbours 1 Se at 2.33 Å, 2 Nb at 2.60–2.84 Å, 2 K at 3.41–3.61 Å
Se ×4 at 0.6476 0.8504 0.4907; neighbours 1 As at 2.38 Å, 1 Nb at 2.65 Å, 2 K at 3.33–3.43 Å
Se ×4 at 0.8677 0.0901 0.9052; neighbours 1 As at 2.42 Å, 1 Nb at 2.69 Å, 3 K at 3.61–3.75 Å
Se ×4 at 0.6778 0.8109 0.8479; neighbours 1 Se at 2.37 Å, 1 Nb at 2.59 Å, 3 K at 3.39–3.90 Å
Se ×4 at 0.3745 0.8139 0.0929; neighbours 1 As at 2.38 Å, 1 Nb at 2.64 Å, 4 K at 3.92–4.21 Å
Se ×4 at 0.4671 0.9639 0.8923; neighbours 1 Se at 2.33 Å, 1 Nb at 2.58 Å, 3 K at 3.30–4.09 Å
Se ×4 at 0.4334 0.7455 0.4329; neighbours 1 Se at 2.35 Å, 1 Nb at 2.62 Å, 2 K at 3.25–3.39 Å
Se ×4 at 0.2267 0.8293 0.7471; neighbours 1 Nb at 2.34 Å, 4 K at 3.32–3.68 Å
Se ×4 at 0.1419 0.0761 0.5858; neighbours 1 Nb at 2.35 Å, 4 K at 3.28–3.46 Å
Volume 462.6 Å³ per formula unit, formation energy -14.02 eV per formula unit

K6NbTlAs4
Space group Pnma (No. 62), 48 atoms in the conventional cell
Cell: a = 18.898 Å, b = 10.326 Å, c = 7.545 Å
K ×4 at 0.8442 0.7500 0.7032; neighbours 4 As at 3.16–3.38 Å, 7 K at 3.36–4.18 Å, 1 Nb at 4.01 Å
K ×8 at 0.2414 0.9581 0.4827; neighbours 6 As at 3.20–3.82 Å, 2 Nb at 3.56–3.88 Å, 7 K at 3.62–4.30 Å, 1 Tl at 4.17 Å
K ×4 at 0.4979 0.7500 0.5728; neighbours 5 K at 3.36–3.84 Å, 5 As at 3.44–3.78 Å, 1 Nb at 3.47 Å, 2 Tl at 3.83–4.01 Å
K ×8 at 0.0781 0.0249 0.7148; neighbours 5 As at 3.34–3.96 Å, 2 Tl at 3.55–3.60 Å, 7 K at 3.59–4.65 Å, 1 Nb at 4.38 Å
Nb ×4 at 0.1686 0.7500 0.0947; neighbours 4 As at 2.46–2.54 Å, 1 Tl at 3.39 Å, 8 K at 3.47–4.38 Å
Tl ×4 at 0.5534 0.7500 0.0605; neighbours 2 As at 2.84 Å, 1 Nb at 3.39 Å, 8 K at 3.55–4.17 Å
As ×8 at 0.3994 0.4464 0.7042; neighbours 1 Nb at 2.54 Å, 1 Tl at 2.84 Å, 8 K at 3.38–3.96 Å
As ×4 at 0.1688 0.7500 0.7689; neighbours 1 Nb at 2.46 Å, 8 K at 3.32–3.82 Å
As ×4 at 0.7937 0.7500 0.3037; neighbours 1 Nb at 2.49 Å, 7 K at 3.16–3.48 Å
Volume 368.1 Å³ per formula unit, formation energy -6.49 eV per formula unit

K2NiAs2
Space group Cmcm (No. 63), 20 atoms in the conventional cell
Cell: a = 6.505 Å, b = 13.934 Å, c = 5.700 Å
K ×4 at 0.0000 0.7918 0.7500; neighbours 2 Ni at 3.23 Å, 6 As at 3.33–3.42 Å, 8 K at 3.65–4.48 Å
K ×4 at 0.5000 0.9110 0.7500; neighbours 6 As at 3.37–3.51 Å, 6 K at 3.65–4.01 Å, 4 Ni at 3.76 Å
Ni ×4 at 0.0000 0.0000 0.0000; neighbours 4 As at 2.36 Å, 2 Ni at 2.85 Å, 6 K at 3.23–3.76 Å
As ×8 at 0.3145 0.6032 0.7500; neighbours 2 Ni at 2.36 Å, 1 As at 2.41 Å, 6 K at 3.33–3.51 Å
Volume 129.2 Å³ per formula unit, formation energy -2.46 eV per formula unit

KNi3As3O11
Space group P2_1/c (No. 14), 72 atoms in the conventional cell
Cell: a = 10.027 Å, b = 9.650 Å, c = 10.189 Å, β = 119.78 °
K ×4 at 0.0903 0.7662 0.5904; neighbours 12 O at 2.79–3.48 Å
Ni ×4 at 0.4131 0.3673 0.7367; neighbours 6 O at 2.02–2.14 Å
Ni ×4 at 0.7620 0.6358 0.6184; neighbours 6 O at 2.04–2.11 Å
Ni ×4 at 0.4077 0.8714 0.4001; neighbours 6 O at 2.00–2.17 Å
As ×4 at 0.6002 0.3429 0.4328; neighbours 4 O at 1.66–1.74 Å
As ×4 at 0.2694 0.4279 0.0837; neighbours 4 O at 1.64–1.74 Å
As ×4 at 0.0910 0.4422 0.7385; neighbours 4 O at 1.64–1.79 Å
O ×4 at 0.4377 0.2396 0.9154; neighbours 1 As at 1.74 Å, 3 Ni at 2.11–2.16 Å
O ×4 at 0.2444 0.0144 0.7213; neighbours 1 As at 1.64 Å, 1 Ni at 2.04 Å, 1 K at 2.80 Å
O ×4 at 0.1123 0.0131 0.4180; neighbours 2 As at 1.74–1.79 Å, 2 K at 2.91–3.03 Å
O ×4 at 0.5872 0.2736 0.2725; neighbours 1 As at 1.71 Å, 2 Ni at 2.02–2.10 Å, 1 K at 2.84 Å
O ×4 at 0.2631 0.2552 0.0645; neighbours 1 As at 1.68 Å, 2 Ni at 2.03–2.10 Å, 1 K at 3.08 Å
O ×4 at 0.2562 0.4961 0.7486; neighbours 1 As at 1.69 Å, 2 Ni at 2.00–2.05 Å, 1 K at 3.08 Å
O ×4 at 0.3972 0.4841 0.5648; neighbours 1 As at 1.67 Å, 2 Ni at 2.02–2.10 Å
O ×4 at 0.7380 0.2356 0.0853; neighbours 1 As at 1.66 Å, 1 Ni at 2.02 Å, 2 K at 2.87–3.05 Å
O ×4 at 0.4249 0.5032 0.0849; neighbours 1 As at 1.71 Å, 3 Ni at 2.05–2.17 Å
O ×4 at 0.0586 0.4681 0.3849; neighbours 1 As at 1.64 Å, 1 Ni at 2.07 Å, 2 K at 2.79–3.48 Å
O ×4 at 0.9198 0.7288 0.2716; neighbours 1 As at 1.65 Å, 1 Ni at 2.05 Å, 2 K at 2.84–3.08 Å
Volume 213.9 Å³ per formula unit, formation energy -28.06 eV per formula unit

K4Ni7As6O24
Space group Cm (No. 8), 82 atoms in the conventional cell
Cell: a = 10.919 Å, b = 14.439 Å, c = 6.723 Å, β = 104.67 °
K ×4 at 0.3864 0.8862 0.4760; neighbours 9 O at 2.60–3.18 Å
K ×2 at 0.6996 0.0000 0.4619; neighbours 7 O at 2.63–3.13 Å
K ×2 at 0.0747 0.0000 0.5274; neighbours 11 O at 2.61–3.53 Å
Ni ×2 at 0.0031 0.0000 0.0079; neighbours 6 O at 2.05–2.11 Å
Ni ×4 at 0.6694 0.3042 0.8254; neighbours 6 O at 2.02–2.12 Å
Ni ×4 at 0.3278 0.6889 0.1777; neighbours 6 O at 2.03–2.20 Å
Ni ×4 at 0.4986 0.1227 0.9966; neighbours 6 O at 2.04–2.36 Å
As ×2 at 0.6928 0.0000 0.9617; neighbours 4 O at 1.65–1.70 Å
As ×2 at 0.3044 0.0000 0.0187; neighbours 4 O at 1.66–1.71 Å
As ×4 at 0.4072 0.3125 0.7293; neighbours 4 O at 1.66–1.72 Å
As ×4 at 0.5900 0.6961 0.2776; neighbours 4 O at 1.66–1.71 Å
O ×4 at 0.4868 0.2130 0.2269; neighbours 1 As at 1.71 Å, 2 Ni at 2.05–2.20 Å, 1 K at 2.64 Å
O ×4 at 0.5071 0.7818 0.7766; neighbours 1 As at 1.72 Å, 2 Ni at 2.04–2.12 Å, 1 K at 2.60 Å
O ×4 at 0.6637 0.3235 0.5216; neighbours 1 As at 1.66 Å, 1 Ni at 2.05 Å, 2 K at 2.68–2.73 Å
O ×4 at 0.3362 0.6697 0.4836; neighbours 1 As at 1.66 Å, 1 Ni at 2.05 Å, 3 K at 2.85–3.53 Å
O ×4 at 0.6864 0.0940 0.1116; neighbours 1 As at 1.70 Å, 2 Ni at 2.03–2.04 Å, 1 K at 2.69 Å
O ×4 at 0.3069 0.9047 0.8721; neighbours 1 As at 1.70 Å, 2 Ni at 2.05–2.09 Å, 2 K at 3.01–3.27 Å
O ×2 at 0.1977 0.0000 0.1561; neighbours 1 As at 1.66 Å, 1 Ni at 2.11 Å, 3 K at 3.05–3.12 Å
O ×2 at 0.8137 0.0000 0.8558; neighbours 1 As at 1.65 Å, 1 Ni at 2.06 Å, 1 K at 2.63 Å
O ×4 at 0.5193 0.3957 0.8099; neighbours 1 As at 1.70 Å, 2 Ni at 2.05–2.09 Å, 1 K at 2.61 Å
O ×4 at 0.4855 0.6071 0.2010; neighbours 1 As at 1.71 Å, 2 Ni at 2.06 Å, 1 K at 2.66 Å
O ×2 at 0.4550 0.0000 0.1734; neighbours 1 As at 1.71 Å, 2 Ni at 2.25 Å, 3 K at 2.86–2.88 Å
O ×2 at 0.5461 0.0000 0.7970; neighbours 1 As at 1.70 Å, 2 Ni at 2.36 Å, 3 K at 2.91–3.13 Å
O ×4 at 0.6999 0.2937 0.1421; neighbours 1 As at 1.69 Å, 2 Ni at 2.03–2.08 Å, 1 K at 2.94 Å
O ×4 at 0.2994 0.7013 0.8666; neighbours 1 As at 1.68 Å, 2 Ni at 2.02–2.04 Å
Volume 512.7 Å³ per formula unit, formation energy -66.64 eV per formula unit

K6As8O19
Space group P1 (No. 1), 33 atoms in the conventional cell
Cell: a = 5.233 Å, b = 10.203 Å, c = 11.841 Å, α = 82.19 °, β = 81.46 °, γ = 75.40 °
K ×1 at 0.1141 0.9625 0.7103; neighbours 9 O at 2.64–3.52 Å
K ×1 at 0.7652 0.9738 0.4760; neighbours 7 O at 2.56–3.25 Å
K ×1 at 0.8065 0.3843 0.9488; neighbours 7 O at 2.70–2.96 Å
K ×1 at 0.1797 0.6100 0.0294; neighbours 9 O at 2.72–3.25 Å
K ×1 at 0.4776 0.1545 0.8284; neighbours 9 O at 2.68–3.38 Å
K ×1 at 0.5397 0.8491 0.1644; neighbours 9 O at 2.66–3.43 Å
As ×1 at 0.6679 0.7302 0.7246; neighbours 4 O at 1.67–2.06 Å
As ×1 at 0.2293 0.2985 0.2573; neighbours 3 O at 1.76–1.96 Å
As ×1 at 0.9566 0.2942 0.6549; neighbours 3 O at 1.70–1.82 Å
As ×1 at 0.0532 0.6754 0.3264; neighbours 3 O at 1.67–1.87 Å
As ×1 at 0.2560 0.5485 0.7539; neighbours 3 O at 1.67–1.89 Å
As ×1 at 0.6755 0.4684 0.2184; neighbours 3 O at 1.68–1.85 Å
As ×1 at 0.5009 0.2981 0.5089; neighbours 3 O at 1.68–1.85 Å
As ×1 at 0.5016 0.6771 0.4795; neighbours 3 O at 1.76–1.80 Å
O ×1 at 0.9683 0.2077 0.7880; neighbours 1 As at 1.70 Å, 4 K at 2.67–2.72 Å
O ×1 at 0.0808 0.7733 0.2024; neighbours 1 As at 1.67 Å, 3 K at 2.66–2.83 Å
O ×1 at 0.9161 0.6229 0.8154; neighbours 2 As at 1.83–1.85 Å, 2 K at 2.85–3.03 Å
O ×1 at 0.3899 0.6826 0.8059; neighbours 2 As at 1.76–1.89 Å, 2 K at 2.79–3.01 Å
O ×1 at 0.9800 0.3476 0.1622; neighbours 2 As at 1.78–1.85 Å, 2 K at 2.76–3.24 Å
O ×1 at 0.4475 0.3839 0.1673; neighbours 2 As at 1.76–1.85 Å, 2 K at 2.82–2.96 Å
O ×1 at 0.6096 0.2196 0.3885; neighbours 1 As at 1.68 Å, 1 K at 2.56 Å
O ×1 at 0.4640 0.7910 0.5832; neighbours 2 As at 1.76–2.06 Å, 2 K at 2.64–2.80 Å
O ×1 at 0.6489 0.8892 0.7503; neighbours 1 As at 1.67 Å, 4 K at 2.68–3.25 Å
O ×1 at 0.3814 0.1239 0.1948; neighbours 1 O at 1.32 Å, 1 As at 1.96 Å, 1 K at 2.77 Å
O ×1 at 0.3303 0.4238 0.8597; neighbours 1 As at 1.67 Å, 4 K at 2.72–2.89 Å
O ×1 at 0.6716 0.5892 0.1067; neighbours 1 As at 1.68 Å, 4 K at 2.72–2.88 Å
O ×1 at 0.7542 0.2012 0.6015; neighbours 2 As at 1.81–1.85 Å, 3 K at 2.90–2.95 Å
O ×1 at 0.2662 0.1986 0.5839; neighbours 2 As at 1.82–1.84 Å, 3 K at 2.88–3.24 Å
O ×1 at 0.1981 0.7614 0.4219; neighbours 2 As at 1.79–1.87 Å, 2 K at 2.78–3.43 Å
O ×1 at 0.7099 0.7609 0.3742; neighbours 2 As at 1.80–1.83 Å, 2 K at 2.72 Å
O ×1 at 0.9581 0.9353 0.9671; neighbours 1 O at 1.21 Å, 4 K at 3.02–3.38 Å
O ×1 at 0.4569 0.1331 0.0834; neighbours 1 O at 1.32 Å, 2 K at 2.87–2.99 Å
O ×1 at 0.0900 0.9976 0.0039; neighbours 1 O at 1.21 Å, 3 K at 3.19–3.52 Å
Volume 601.8 Å³ per formula unit, formation energy -46.23 eV per formula unit

K3AsO4
Space group Cccm (No. 66), 128 atoms in the conventional cell
Cell: a = 11.041 Å, b = 12.310 Å, c = 16.626 Å
K ×8 at 0.5000 0.5000 0.1073; neighbours 6 O at 2.56–2.95 Å
K ×8 at 0.2500 0.2500 0.3533; neighbours 6 O at 2.60–2.69 Å
K ×8 at 0.2500 0.7500 0.3883; neighbours 8 O at 2.79–3.18 Å
K ×8 at 0.4651 0.7453 0.0000; neighbours 4 O at 2.51–2.87 Å
K ×8 at 0.2227 0.0000 0.2500; neighbours 6 O at 2.53–3.54 Å
K ×8 at 0.5000 0.0000 0.8670; neighbours 8 O at 2.84–3.16 Å
As ×8 at 0.2607 0.0212 0.0000; neighbours 4 O at 1.69 Å
As ×8 at 0.5000 0.2308 0.7500; neighbours 4 O at 1.69 Å
O ×16 at 0.3776 0.1505 0.7634; neighbours 1 As at 1.69 Å, 5 K at 2.53–3.16 Å
O ×16 at 0.4824 0.6906 0.1676; neighbours 1 As at 1.69 Å, 5 K at 2.56–3.54 Å
O ×16 at 0.2568 0.0567 0.5836; neighbours 1 As at 1.69 Å, 4 K at 2.60–2.95 Å
O ×8 at 0.3846 0.8988 0.5000; neighbours 1 As at 1.69 Å, 5 K at 2.51–3.00 Å
O ×8 at 0.1377 0.1037 0.0000; neighbours 1 As at 1.70 Å, 5 K at 2.58–2.87 Å
Volume 141.2 Å³ per formula unit, formation energy -15.76 eV per formula unit

KAsO4
Space group I-42d (No. 122), 24 atoms in the conventional cell
Cell: a = 7.182 Å, c = 7.093 Å
K ×4 at 0.0000 0.0000 0.5000; neighbours 8 O at 2.67–2.86 Å
As ×4 at 0.5000 0.5000 0.5000; neighbours 4 O at 1.71 Å
O ×16 at 0.6584 0.6043 0.6448; neighbours 1 As at 1.71 Å, 2 K at 2.67–2.86 Å
Volume 91.5 Å³ per formula unit, formation energy -5.82 eV per formula unit
Same arrangement of atoms: RbAsO4